## Relaxed crystal structures (computed, ±0.05 eV/atom)

Na2TiTaSi2PO12
Space group Cc (No. 9), 76 atoms in the conventional cell
Cell: a = 15.189 Å, b = 8.760 Å, c = 8.895 Å, β = 125.21 °
Na ×4 at 0.8157 0.5581 0.2427; neighbours 8 O at 2.32–3.00 Å
Na ×4 at 0.7465 0.7750 0.5094; neighbours 6 O at 2.31–2.64 Å
Ta ×4 at 0.6068 0.7494 0.0685; neighbours 6 O at 1.90–2.07 Å
Ti ×4 at 0.8972 0.7465 0.9350; neighbours 6 O at 1.81–2.06 Å
Si ×4 at 0.4983 0.9585 0.2432; neighbours 4 O at 1.61–1.63 Å
Si ×4 at 0.6476 0.3896 0.2549; neighbours 4 O at 1.60–1.63 Å
P ×4 at 0.8552 0.8987 0.2443; neighbours 4 O at 1.50–1.55 Å
O ×4 at 0.3463 0.3550 0.0720; neighbours 1 P at 1.51 Å, 1 Ti at 2.02 Å
O ×4 at 0.4192 0.0585 0.0591; neighbours 1 Si at 1.62 Å, 1 Ti at 1.90 Å, 2 Na at 2.52–2.85 Å
O ×4 at 0.5320 0.3227 0.0882; neighbours 1 Si at 1.62 Å, 1 Ti at 1.81 Å
O ×4 at 0.1589 0.1383 0.9462; neighbours 1 Si at 1.63 Å, 1 Ta at 1.94 Å, 1 Na at 2.42 Å
O ×4 at 0.0667 0.4250 0.9166; neighbours 1 Si at 1.63 Å, 1 Ta at 1.90 Å
O ×4 at 0.9603 0.1694 0.9151; neighbours 1 P at 1.55 Å, 1 Ta at 1.95 Å, 1 Na at 3.00 Å
O ×4 at 0.7437 0.6841 0.7540; neighbours 1 Si at 1.60 Å, 1 Ti at 2.00 Å, 2 Na at 2.34–2.41 Å
O ×4 at 0.9198 0.6464 0.7671; neighbours 1 Si at 1.61 Å, 1 Ti at 1.93 Å, 2 Na at 2.32–2.55 Å
O ×4 at 0.8502 0.9315 0.7623; neighbours 1 P at 1.50 Å, 1 Ti at 2.06 Å, 1 Na at 2.31 Å
O ×4 at 0.7653 0.8178 0.2478; neighbours 1 P at 1.55 Å, 1 Ta at 2.07 Å, 2 Na at 2.41–2.53 Å
O ×4 at 0.5836 0.8563 0.2354; neighbours 1 Si at 1.61 Å, 1 Ta at 1.95 Å, 1 Na at 2.37 Å
O ×4 at 0.6540 0.5745 0.2382; neighbours 1 Si at 1.63 Å, 1 Ta at 1.97 Å, 2 Na at 2.44–2.64 Å
Volume 241.8 Å³ per formula unit, formation energy -2.931 eV/atom

Li4V3P8O29
Space group P1 (No. 1), 88 atoms in the conventional cell
Cell: a = 9.482 Å, b = 9.520 Å, c = 14.265 Å, α = 86.61 °, β = 87.66 °, γ = 60.56 °
Li: neighbours 4 O at 1.85–2.43 Å
V: neighbours 6 O at 1.73–2.06 Å
P: neighbours 4 O at 1.46–1.62 Å
O: neighbours 1 to 2 P at 1.46–1.62 Å, 0 to 2 Li at 1.85–2.43 Å, 0 to 1 V at 1.73–2.06 Å
Volume 559.7 Å³ per formula unit, formation energy -2.421 eV/atom

Ca5Pd2
Space group C2/c (No. 15), 28 atoms in the conventional cell
Cell: a = 16.474 Å, b = 6.674 Å, c = 7.666 Å, β = 97.49 °
Ca ×8 at 0.0910 0.8916 0.4192; neighbours 3 Pd at 2.92–3.54 Å, 12 Ca at 3.64–4.22 Å
Ca ×8 at 0.2178 0.4203 0.3190; neighbours 3 Pd at 2.97–3.17 Å, 11 Ca at 3.56–4.22 Å
Ca ×4 at 0.0000 0.4226 0.2500; neighbours 4 Pd at 3.03 Å, 10 Ca at 3.56–4.00 Å
Pd ×8 at 0.1102 0.7072 0.0810; neighbours 8 Ca at 2.92–3.54 Å
Volume 208.9 Å³ per formula unit, formation energy -0.433 eV/atom

YWF5
Space group P4/mmm (No. 123), 7 atoms in the conventional cell
Cell: a = 5.967 Å, c = 4.301 Å
Y ×1 at 0.0000 0.0000 0.0000; neighbours 6 F at 2.15 Å
W ×1 at 0.5000 0.5000 0.0000; neighbours 4 F at 2.06 Å
F ×4 at 0.2564 0.7436 0.0000; neighbours 1 W at 2.06 Å, 1 Y at 2.16 Å
F ×1 at 0.0000 0.0000 0.5000; neighbours 2 Y at 2.15 Å
Volume 153.1 Å³ per formula unit, formation energy -2.899 eV/atom

LuH3
Space group P-3c1 (No. 165), 24 atoms in the conventional cell
Cell: a = 6.098 Å, c = 6.367 Å
Lu ×6 at 0.6617 0.0000 0.7500; neighbours 11 H at 2.06–2.45 Å
H ×12 at 0.3202 0.9649 0.9102; neighbours 4 Lu at 2.16–2.45 Å
H ×2 at 0.0000 0.0000 0.7500; neighbours 3 Lu at 2.06 Å
H ×4 at 0.6667 0.3333 0.8171; neighbours 3 Lu at 2.06 Å
Volume 34.2 Å³ per formula unit, formation energy -0.661 eV/atom
Same arrangement of atoms: TmH3, NdF3, PrF3, LaF3

Na6Al2Nb2Si5SO24
Space group P1 (No. 1), 120 atoms in the conventional cell
Cell: a = 8.756 Å, b = 8.765 Å, c = 21.688 Å, α = 90.14 °, β = 90.27 °, γ = 119.86 °
Na: neighbours 5 to 8 O at 2.22–3.00 Å
Nb: neighbours 6 O at 1.85–2.22 Å
Al: neighbours 5 to 6 O at 1.77–2.33 Å
Si: neighbours 4 O at 1.57–1.69 Å
S: neighbours 4 O at 1.44–1.49 Å
O: neighbours 0 to 1 Si at 1.57–1.69 Å, 0 to 1 Al at 1.77–2.33 Å, 0 to 3 Na at 2.22–3.00 Å, 0 to 1 Nb at 1.85–2.22 Å, 0 to 1 S at 1.44–1.49 Å
Volume 481.2 Å³ per formula unit, formation energy -2.774 eV/atom